# Relaxed crystal structures (calculated, ±0.7 kcal/mol per atom)

### ScCl3O12
Space group P6_3/m (No. 176), 32 atoms in the conventional cell
Cell: a = 9.490 Å, c = 5.130 Å
Sc ×2 at 0.6667 0.3333 0.2500; neighbours 9 O at 2.14–2.72 Å
Cl ×6 at 0.7049 0.5961 0.7500; neighbours 4 O at 1.40–1.47 Å
O ×6 at 0.8053 0.7651 0.7500; neighbours 1 Cl at 1.40 Å
O ×6 at 0.4641 0.4581 0.2500; neighbours 1 Cl at 1.42 Å, 1 Sc at 2.72 Å
O ×12 at 0.7438 0.5287 0.5219; neighbours 1 Cl at 1.47 Å, 1 Sc at 2.14 Å
Volume 200.0 Å³ per formula unit, formation energy −189 kcal/mol

### ScCl3O12
Space group R3c (No. 161), 96 atoms in the conventional cell
Cell: a = 7.889 Å, c = 23.278 Å
Sc ×6 at 0.6667 0.3333 0.2760; neighbours 9 O at 2.23–2.31 Å, 3 Cl at 2.90 Å
Cl ×18 at 0.3230 0.0287 0.3333; neighbours 4 O at 1.40–1.46 Å, 1 Sc at 2.90 Å
O ×18 at 0.9075 0.1370 0.0130; neighbours 1 Cl at 1.46 Å, 1 Sc at 2.27 Å
O ×18 at 0.5172 0.4237 0.2119; neighbours 1 Cl at 1.45 Å, 1 Sc at 2.23 Å
O ×18 at 0.8408 0.1128 0.1590; neighbours 1 Cl at 1.40 Å
O ×18 at 0.3302 0.1354 0.2814; neighbours 1 Cl at 1.46 Å, 1 Sc at 2.31 Å
Volume 209.1 Å³ per formula unit, formation energy −191 kcal/mol

### Se2Cl2O5
Space group P1 (No. 1), 9 atoms in the conventional cell
Cell: a = 5.514 Å, b = 5.612 Å, c = 6.111 Å, α = 94.69 °, β = 102.81 °, γ = 109.00 °
Se ×1 at 0.7359 0.9137 0.8065; neighbours 3 O at 1.58–1.78 Å, 1 Cl at 2.12 Å
Se ×1 at 0.2668 0.0910 0.1928; neighbours 3 O at 1.58–1.79 Å, 1 Cl at 2.13 Å
Cl ×1 at 0.8657 0.6848 0.6001; neighbours 1 Se at 2.12 Å
Cl ×1 at 0.1671 0.2900 0.4502; neighbours 1 Se at 2.13 Å
O ×1 at 0.1647 0.7934 0.1986; neighbours 1 Se at 1.59 Å
O ×1 at 0.5531 0.2532 0.1724; neighbours 1 Se at 1.58 Å
O ×1 at 0.6036 0.0755 0.6518; neighbours 1 Se at 1.59 Å
O ×1 at 0.5944 0.7512 0.9726; neighbours 1 Se at 1.58 Å
O ×1 at 0.0486 0.1472 0.9548; neighbours 2 Se at 1.78–1.79 Å
Volume 171.9 Å³ per formula unit, formation energy −85 kcal/mol

### SmSeClO3
Space group Pnma (No. 62), 24 atoms in the conventional cell
Cell: a = 7.236 Å, b = 7.071 Å, c = 8.954 Å
Sm ×4 at 0.1122 0.7500 0.9610; neighbours 5 O at 2.26–2.43 Å, 2 Cl at 2.77 Å
Se ×4 at 0.7896 0.2500 0.6318; neighbours 3 O at 1.67–1.71 Å
Cl ×4 at 0.5466 0.2500 0.1799; neighbours 2 Sm at 2.77 Å
O ×8 at 0.8547 0.9244 0.0681; neighbours 1 Se at 1.71 Å, 2 Sm at 2.33–2.43 Å
O ×4 at 0.7547 0.7500 0.3144; neighbours 1 Se at 1.67 Å, 1 Sm at 2.26 Å
Volume 114.5 Å³ per formula unit, formation energy −312 kcal/mol

### SnSe2Cl8O2
Space group C2/c (No. 15), 52 atoms in the conventional cell
Cell: a = 9.049 Å, b = 9.133 Å, c = 16.008 Å, β = 94.75 °
Sn ×4 at 0.5000 0.7018 0.7500; neighbours 2 O at 2.16 Å, 4 Cl at 2.36–2.40 Å
Se ×8 at 0.1568 0.9355 0.8689; neighbours 1 O at 1.66 Å, 2 Cl at 2.14 Å
Cl ×8 at 0.5629 0.7438 0.4327; neighbours 1 Se at 2.14 Å
Cl ×8 at 0.7362 0.1681 0.7418; neighbours 1 Sn at 2.40 Å
Cl ×8 at 0.2377 0.9431 0.4787; neighbours 1 Se at 2.15 Å
Cl ×8 at 0.4908 0.1307 0.1377; neighbours 1 Sn at 2.36 Å
O ×8 at 0.4997 0.5224 0.6618; neighbours 1 Se at 1.66 Å, 1 Sn at 2.16 Å
Volume 329.6 Å³ per formula unit, formation energy −242 kcal/mol

### YSn3Se2ClO8
Space group P1 (No. 1), 30 atoms in the conventional cell
Cell: a = 6.971 Å, b = 7.910 Å, c = 10.333 Å, α = 86.17 °, β = 88.26 °, γ = 73.27 °
Y ×1 at 0.7238 0.0420 0.0056; neighbours 6 O at 2.21–2.38 Å, 1 Cl at 2.89 Å
Y ×1 at 0.2624 0.3750 0.4963; neighbours 6 O at 2.22–2.48 Å, 1 Cl at 2.80 Å
Sn ×1 at 0.0130 0.8437 0.6704; neighbours 2 O at 2.07–2.14 Å, 1 Cl at 2.66 Å
Sn ×1 at 0.0004 0.8352 0.3352; neighbours 3 O at 2.01–2.17 Å
Sn ×1 at 0.0227 0.2836 0.8248; neighbours 4 O at 2.02–2.83 Å, 2 Cl at 3.07–3.38 Å
Sn ×1 at 0.7483 0.6001 0.5343; neighbours 3 O at 2.16–2.87 Å, 1 Cl at 2.49 Å
Sn ×1 at 0.2279 0.8400 0.0221; neighbours 4 O at 2.06–2.87 Å, 1 Cl at 2.88 Å
Sn ×1 at 0.0648 0.4216 0.1785; neighbours 3 O at 2.04–2.30 Å
Se ×1 at 0.5278 0.4612 0.7865; neighbours 3 O at 1.66–1.73 Å
Se ×1 at 0.4685 0.9424 0.7115; neighbours 3 O at 1.68–1.73 Å
Se ×1 at 0.5731 0.4336 0.2223; neighbours 3 O at 1.67–1.71 Å
Se ×1 at 0.4151 0.0067 0.2943; neighbours 3 O at 1.69–1.72 Å
Cl ×1 at 0.9115 0.2746 0.5410; neighbours 2 Sn at 2.49–3.07 Å, 1 Y at 2.80 Å
Cl ×1 at 0.9370 0.7077 0.9021; neighbours 3 Sn at 2.66–3.38 Å, 1 Y at 2.89 Å
O ×1 at 0.0305 0.0540 0.9260; neighbours 2 Sn at 2.02–2.06 Å, 1 Y at 2.29 Å
O ×1 at 0.4816 0.0002 0.8642; neighbours 1 Se at 1.68 Å, 1 Y at 2.37 Å, 1 Sn at 2.87 Å
O ×1 at 0.5365 0.3409 0.3679; neighbours 1 Se at 1.67 Å, 1 Y at 2.25 Å
O ×1 at 0.7000 0.5683 0.7433; neighbours 1 Se at 1.69 Å, 2 Sn at 2.18–2.79 Å
O ×1 at 0.3094 0.8401 0.3185; neighbours 1 Se at 1.69 Å, 1 Sn at 2.17 Å
O ×1 at 0.2181 0.1903 0.3214; neighbours 1 Se at 1.72 Å, 1 Sn at 2.30 Å, 1 Y at 2.48 Å
O ×1 at 0.0408 0.6004 0.5965; neighbours 2 Sn at 2.07–2.16 Å, 1 Y at 2.28 Å
O ×1 at 0.7033 0.2687 0.8415; neighbours 1 Se at 1.73 Å, 1 Sn at 2.26 Å, 1 Y at 2.36 Å
O ×1 at 0.6892 0.2603 0.1348; neighbours 1 Se at 1.68 Å, 1 Y at 2.21 Å
O ×1 at 0.3105 0.1225 0.6383; neighbours 1 Se at 1.68 Å, 1 Y at 2.35 Å, 1 Sn at 2.83 Å
O ×1 at 0.9645 0.8813 0.1425; neighbours 2 Sn at 2.01–2.14 Å, 1 Y at 2.26 Å
O ×1 at 0.1200 0.5595 0.3262; neighbours 2 Sn at 2.04–2.11 Å, 1 Y at 2.27 Å
O ×1 at 0.3150 0.8049 0.7297; neighbours 1 Se at 1.73 Å, 1 Sn at 2.14 Å
O ×1 at 0.7723 0.5088 0.2546; neighbours 1 Se at 1.71 Å, 1 Sn at 2.10 Å
O ×1 at 0.4714 0.4183 0.6393; neighbours 1 Se at 1.66 Å, 1 Y at 2.22 Å, 1 Sn at 2.87 Å
O ×1 at 0.4404 0.0142 0.1304; neighbours 1 Se at 1.70 Å, 1 Y at 2.38 Å, 1 Sn at 2.61 Å
Volume 272.2 Å³ per formula unit, formation energy −552 kcal/mol

### Sr3Se2Cl2O6
Space group C2 (No. 5), 26 atoms in the conventional cell
Cell: a = 13.145 Å, b = 5.523 Å, c = 6.554 Å, β = 95.63 °
Sr ×4 at 0.2117 0.4955 0.7161; neighbours 5 O at 2.47–2.68 Å, 3 Cl at 3.01–3.10 Å
Sr ×2 at 0.5000 0.4554 0.5000; neighbours 6 O at 2.55–2.75 Å, 2 Cl at 3.09 Å
Se ×4 at 0.0968 0.4963 0.2325; neighbours 3 O at 1.67–1.71 Å
Cl ×4 at 0.3404 0.5036 0.1228; neighbours 4 Sr at 3.01–3.10 Å
O ×4 at 0.3482 0.2214 0.6146; neighbours 1 Se at 1.71 Å, 3 Sr at 2.49–2.56 Å
O ×4 at 0.3672 0.7533 0.6172; neighbours 1 Se at 1.70 Å, 3 Sr at 2.57–2.68 Å
O ×4 at 0.0254 0.5407 0.7304; neighbours 1 Se at 1.67 Å, 2 Sr at 2.47–2.75 Å
Volume 236.8 Å³ per formula unit, formation energy −708 kcal/mol

### YTi3Se2ClO8
Space group P1 (No. 1), 30 atoms in the conventional cell
Cell: a = 6.908 Å, b = 6.991 Å, c = 10.718 Å, α = 94.38 °, β = 96.70 °, γ = 101.83 °
Y ×1 at 0.1856 0.3001 0.7425; neighbours 7 O at 2.24–2.52 Å, 1 Cl at 2.82 Å
Y ×1 at 0.8023 0.6767 0.2602; neighbours 7 O at 2.21–2.55 Å, 1 Cl at 2.85 Å
Ti ×1 at 0.9940 0.5260 0.9925; neighbours 4 O at 1.75–2.06 Å, 1 Cl at 2.39 Å, 1 Se at 3.47 Å
Ti ×1 at 0.9125 0.4445 0.5113; neighbours 4 O at 1.69–1.99 Å
Ti ×1 at 0.9216 0.9651 0.9625; neighbours 3 O at 1.68–1.87 Å, 1 Se at 2.53 Å
Ti ×1 at 0.3565 0.5986 0.2255; neighbours 3 O at 1.72–1.91 Å, 1 Cl at 2.33 Å
Ti ×1 at 0.6524 0.2337 0.7303; neighbours 4 O at 1.68–2.04 Å, 1 Se at 2.53 Å
Ti ×1 at 0.8728 0.9387 0.5579; neighbours 4 O at 1.70–2.08 Å, 2 Se at 2.65–2.83 Å
Se ×1 at 0.7737 0.7578 0.7567; neighbours 1 Se at 2.36 Å, 3 Ti at 2.53–3.47 Å
Se ×1 at 0.5599 0.2314 0.0289; neighbours 3 O at 1.69 Å
Se ×1 at 0.5050 0.8749 0.6564; neighbours 1 Se at 2.36 Å, 2 Ti at 2.53–2.83 Å
Se ×1 at 0.6931 0.1757 0.3291; neighbours 2 O at 1.79–1.82 Å
Cl ×1 at 0.2162 0.8034 0.3530; neighbours 1 Ti at 2.33 Å, 1 Y at 2.85 Å
Cl ×1 at 0.2604 0.6719 0.8835; neighbours 1 Ti at 2.39 Å, 1 Y at 2.82 Å
O ×1 at 0.8952 0.3641 0.8488; neighbours 2 Ti at 1.81–1.99 Å, 1 Y at 2.52 Å
O ×1 at 0.4931 0.2649 0.8764; neighbours 1 Se at 1.69 Å, 1 Ti at 2.04 Å, 1 Y at 2.49 Å
O ×1 at 0.5359 0.7661 0.1691; neighbours 1 Ti at 1.72 Å, 1 Y at 2.21 Å
O ×1 at 0.1534 0.4386 0.1025; neighbours 2 Ti at 1.75–1.91 Å
O ×1 at 0.9091 0.3762 0.3335; neighbours 1 Se at 1.82 Å, 1 Ti at 1.92 Å, 1 Y at 2.52 Å
O ×1 at 0.8216 0.9896 0.3748; neighbours 1 Se at 1.79 Å, 1 Ti at 2.02 Å, 1 Y at 2.40 Å
O ×1 at 0.9663 0.7747 0.0667; neighbours 2 Ti at 1.85–1.91 Å, 1 Y at 2.55 Å
O ×1 at 0.1217 0.1020 0.9126; neighbours 1 Ti at 1.68 Å, 1 Y at 2.40 Å
O ×1 at 0.1179 0.0151 0.6190; neighbours 1 Ti at 1.70 Å, 1 Y at 2.24 Å
O ×1 at 0.7086 0.0712 0.0055; neighbours 1 Se at 1.69 Å, 1 Ti at 1.87 Å
O ×1 at 0.8471 0.2223 0.6150; neighbours 3 Ti at 1.94–2.08 Å, 1 Y at 2.50 Å
O ×1 at 0.8328 0.6774 0.4816; neighbours 2 Ti at 1.86–1.90 Å, 1 Y at 2.36 Å
O ×1 at 0.7390 0.4402 0.0736; neighbours 1 Se at 1.70 Å, 1 Ti at 2.06 Å, 1 Y at 2.43 Å
O ×1 at 0.1474 0.4975 0.5882; neighbours 1 Ti at 1.69 Å, 1 Y at 2.26 Å
O ×1 at 0.5217 0.4666 0.2925; neighbours 1 Ti at 1.74 Å, 1 Y at 2.26 Å
O ×1 at 0.4832 0.3350 0.6499; neighbours 1 Ti at 1.68 Å, 1 Y at 2.36 Å
Volume 250.2 Å³ per formula unit, formation energy −851 kcal/mol